## Polymorphs of Pt12Si5 (computed, ±7 meV/atom)

A) P-1, 245.9 Å³ per formula unit, relative energy 0 meV/atom; a = 5.523 Å, b = 7.040 Å, c = 7.198 Å, α = 82.1 °, β = 68.1 °, γ = 71.2 °
   Si: 8 to 10 Pt at 2.36–3.05 Å
   Pt: 3 to 4 Si at 2.36–3.05 Å, 8 to 9 Pt at 2.73–3.24 Å

B) P4/n, 246.1 Å³ per formula unit, relative energy 1 meV/atom; a = 13.341 Å, c = 5.530 Å
   Si: 8 to 10 Pt at 2.35–3.06 Å
   Pt: 3 to 4 Si at 2.35–3.06 Å, 8 to 9 Pt at 2.76–3.22 Å


## Crystal structure (±1.2 kcal/mol per atom)

LiPt2Si
Space group Fm-3m (No. 225), 16 atoms in the conventional cell
Cell: a = 5.884 Å
Li ×4 at 0.0000 0.5000 0.5000
Si ×4 at 0.5000 0.5000 0.5000
Pt ×8 at 0.2500 0.2500 0.7500
Volume 50.9 Å³ per formula unit, formation energy -59 kcal/mol